Polymorphs of Nb12I21Br (calculated, machine-learned potential, ±7 meV/atom)

A) P2_1, 1156.2 Å³ per formula unit, relative energy 0 meV/atom; a = 13.373 Å, b = 11.155 Å, c = 15.501 Å, β = 90.0 °
   Nb: 0 to 1 Br at 2.70 Å, 3 to 4 Nb at 2.73–2.80 Å, 4 to 5 I at 2.81–3.02 Å
   I: 2 to 3 Nb at 2.81–3.02 Å
   Br: 2 Nb at 2.70 Å
B) Pcc2, 1156.2 Å³ per formula unit, relative energy 0 meV/atom; a = 11.152 Å, b = 15.495 Å, c = 13.382 Å
   Nb: 3 to 4 Nb at 2.74–2.80 Å, 4 to 5 I at 2.81–3.02 Å, 0 to 1 Br at 2.70 Å
   I: 2 to 3 Nb at 2.81–3.02 Å
   Br: 2 Nb at 2.70 Å


Polymorphs of Nb12TlTe16

A) Cm, 714.2 Å³ per formula unit, relative energy 0 meV/atom; a = 21.312 Å, b = 7.261 Å, c = 10.658 Å, β = 120.0 °
   Nb: 6 Te at 2.77–2.99 Å, 6 Nb at 2.91–3.90 Å
   Tl: 3 Te at 3.33 Å
   Te: 4 to 6 Nb at 2.77–2.99 Å, 0 to 1 Tl at 3.33 Å
B) P-6, 714.2 Å³ per formula unit, relative energy 0 meV/atom; a = 10.657 Å, c = 14.524 Å
   Nb: 6 Te at 2.77–2.99 Å, 6 Nb at 2.94–3.89 Å
   Tl: 3 Te at 3.32 Å
   Te: 4 to 6 Nb at 2.77–2.99 Å, 0 to 1 Tl at 3.32 Å